## Reactions of Li2S with sulfides of the 3d metals (calculated, ±2 kcal/mol)

{"element": "Sc", "reaction": "Sc2S3 + Li2S -> 2 LiScS2", "energy per formula unit of product (kcal/mol)": "-9", "change in volume (%)": "-6.2"}
{"element": "Cr", "reaction": "Cr2S3 + Li2S -> 2 LiCrS2", "energy per formula unit of product (kcal/mol)": "-8", "change in volume (%)": "-5.1"}
{"element": "Co", "reaction": "Co2S3 + Li2S -> 2 LiCoS2", "energy per formula unit of product (kcal/mol)": "-1", "change in volume (%)": "-2.7"}

* * *

## Reactions of Li3N with nitrides of group 13 (±20 kJ/mol)

| element | reaction | energy per formula unit of product (kJ/mol) | change in volume (%) |
| --- | --- | --- | --- |
| B | BN + Li3N ⟶ Li3BN2 | -108 | 0.2 |
| Al | AlN + Li3N ⟶ Li3AlN2 | -86 | -18.9 |
| Ga | GaN + Li3N ⟶ Li3GaN2 | -78 | -17.9 |